Lowest-energy products of mixtures of solids, 0 K (computed)

PdF2 + 2 CeF3 -> Pd + 2 CeF4   -29 ± 20 kJ/mol
EuN + Mn3N2: no products of lower energy found